Relaxed crystal structures (calculated, ±5 kJ/mol per atom)

### RhCuZn2
Space group Fm-3m (No. 225), 16 atoms in the conventional cell
Cell: a = 5.929 Å
Zn ×8 at 0.2500 0.2500 0.2500; neighbours 4 Rh at 2.57 Å, 4 Cu at 2.57 Å, 6 Zn at 2.96 Å
Cu ×4 at 0.5000 0.0000 0.0000; neighbours 8 Zn at 2.57 Å, 6 Rh at 2.96 Å
Rh ×4 at 0.0000 0.0000 0.0000; neighbours 8 Zn at 2.57 Å, 6 Cu at 2.96 Å
Volume 52.1 Å³ per formula unit, formation energy -121 kJ/mol

### ScAs
Space group Amm2 (No. 38), 4 atoms in the conventional cell
Cell: a = 3.583 Å, b = 4.015 Å, c = 5.431 Å
Sc ×2 at 0.5000 0.5000 0.4974; neighbours 8 As at 2.69–3.28 Å, 8 Sc at 3.38–4.02 Å
As ×2 at 0.0000 0.5000 0.0026; neighbours 8 Sc at 2.69–3.28 Å
Volume 39.1 Å³ per formula unit, formation energy -212 kJ/mol